Crystal structures (computed, ±0.05 eV per atom)

### U3Se4
Space group I-43d (No. 220), 28 atoms in the conventional cell
Cell: a = 8.708 Å
U ×12 at 0.7500 0.3750 0.5000
Se ×16 at 0.0764 0.5764 0.9236
Volume 165.1 Å³ per formula unit, formation energy -11.12 eV per formula unit
Same arrangement of atoms: Dy3Se4, Gd3S4, Dy3S4, Zr3N4

### LiVF5
Space group Pmmn (No. 59), 14 atoms in the conventional cell, origin choice 2
Cell: a = 6.647 Å, b = 6.960 Å, c = 3.817 Å
Li ×2 at 0.2500 0.7500 0.9751
V ×2 at 0.7500 0.7500 0.2543
F ×4 at 0.2500 0.9964 0.7631
F ×2 at 0.7500 0.7500 0.7487
F ×4 at 0.0261 0.7500 0.2552
Volume 88.3 Å³ per formula unit, formation energy -20.94 eV per formula unit

### Ba4MnIn2S6F4
Space group Pnma (No. 62), 68 atoms in the conventional cell
Cell: a = 12.971 Å, b = 18.614 Å, c = 6.341 Å
Ba ×8 at 0.2501 0.5740 0.7644
Ba ×8 at 0.4997 0.5741 0.2550
Mn ×4 at 0.6246 0.7500 0.9974
In ×4 at 0.2940 0.7500 0.1352
In ×4 at 0.4547 0.7500 0.6322
S ×8 at 0.5241 0.8580 0.7800
S ×8 at 0.2258 0.6419 0.2849
S ×4 at 0.2737 0.7500 0.7518
S ×4 at 0.4759 0.7500 0.2488
F ×8 at 0.3750 0.5034 0.5091
F ×8 at 0.1252 0.4982 0.5094
Volume 382.7 Å³ per formula unit, formation energy -41.80 eV per formula unit

### BaCO4
Space group P2_1/c (No. 14), 24 atoms in the conventional cell
Cell: a = 5.499 Å, b = 7.190 Å, c = 8.315 Å, β = 93.08 °
Ba ×4 at 0.7411 0.3500 0.1766
C ×4 at 0.7372 0.7976 0.0871
O ×4 at 0.7551 0.6019 0.4449
O ×4 at 0.9509 0.6994 0.0762
O ×4 at 0.4596 0.3050 0.9000
O ×4 at 0.7591 0.9459 0.1922
Volume 82.1 Å³ per formula unit, formation energy -9.51 eV per formula unit

### Na3Al2Ti2P5SO24
Space group P1 (No. 1), 111 atoms in the conventional cell
Cell: a = 8.412 Å, b = 8.423 Å, c = 21.353 Å, α = 90.07 °, β = 90.14 °, γ = 119.92 °
Na: neighbours 6 to 8 O at 2.27–2.66 Å
Ti: neighbours 6 O at 1.82–2.11 Å
Al: neighbours 6 O at 1.80–1.97 Å
P: neighbours 4 O at 1.50–1.56 Å
S: neighbours 4 O at 1.45–1.47 Å
O: neighbours 0 to 1 S at 1.45–1.47 Å, 0 to 1 Ti at 1.82–2.11 Å, 0 to 1 P at 1.50–1.56 Å, 0 to 2 Na at 2.27–2.66 Å, 0 to 1 Al at 1.80–1.97 Å
Volume 437.1 Å³ per formula unit, formation energy -101.15 eV per formula unit

### BaPt4As6
Space group C2/c (No. 15), 44 atoms in the conventional cell
Cell: a = 8.671 Å, b = 8.320 Å, c = 11.950 Å, β = 90.81 °
Ba ×4 at 0.0000 0.6064 0.2500
As ×8 at 0.3848 0.4784 0.8086
As ×8 at 0.7498 0.3733 0.4451
As ×8 at 0.8692 0.7465 0.5542
Pt ×8 at 0.7885 0.2942 0.2498
Pt ×4 at 0.0000 0.5000 0.0000
Pt ×4 at 0.5000 0.5000 0.0000
Volume 215.5 Å³ per formula unit, formation energy -7.85 eV per formula unit

---

Crystal structures (±3 kJ/mol per atom)

### TlSr2Ni2Gd2O9
Space group Imm2 (No. 44), 32 atoms in the conventional cell
Cell: a = 3.748 Å, b = 29.064 Å, c = 3.756 Å
Sr ×4; neighbours 9 O at 2.50–2.73 Å
Gd ×4; neighbours 9 O at 2.23–2.70 Å
Tl ×2; neighbours 6 O at 2.09–3.04 Å
Ni ×4; neighbours 6 O at 1.88–2.24 Å
O ×4; neighbours 2 Ni at 1.88 Å, 2 Gd at 2.40 Å, 2 Sr at 2.68 Å
O ×4; neighbours 2 Ni at 1.88 Å, 2 Gd at 2.40 Å, 2 Sr at 2.68 Å
O ×4; neighbours 1 Ni at 2.10 Å, 5 Gd at 2.23–2.70 Å
O ×2; neighbours 4 Tl at 2.32–3.04 Å, 2 Sr at 2.50 Å
O ×4; neighbours 1 Tl at 2.09 Å, 1 Ni at 2.24 Å, 4 Sr at 2.64–2.73 Å
Volume 204.5 Å³ per formula unit, formation energy -3791 kJ/mol

### Zn4CoO5
Space group P3m1 (No. 156), 20 atoms in the conventional cell
Cell: a = 3.244 Å, c = 25.936 Å
Zn ×1; neighbours 4 O at 1.97 Å
Zn ×1; neighbours 4 O at 1.97 Å
Zn ×1; neighbours 4 O at 1.97 Å
Zn ×1; neighbours 4 O at 1.97 Å
Zn ×1; neighbours 4 O at 1.97 Å
Zn ×1; neighbours 4 O at 1.97 Å
Zn ×1; neighbours 4 O at 1.97 Å
Zn ×1; neighbours 4 O at 1.97 Å
Co ×1; neighbours 4 O at 1.97 Å
Co ×1; neighbours 4 O at 1.97–1.99 Å
O ×1; neighbours 3 Co at 1.97 Å, 1 Zn at 1.98 Å
O ×1; neighbours 4 Zn at 1.97 Å
O ×1; neighbours 4 Zn at 1.97 Å
O ×1; neighbours 4 Zn at 1.97 Å
O ×1; neighbours 3 Co at 1.97 Å, 1 Zn at 1.98 Å
O ×1; neighbours 4 Zn at 1.97 Å
O ×1; neighbours 4 Zn at 1.97 Å
O ×1; neighbours 4 Zn at 1.97 Å
O ×1; neighbours 3 Zn at 1.97 Å, 1 Co at 1.98 Å
O ×1; neighbours 3 Zn at 1.97 Å, 1 Co at 1.99 Å
Volume 118.2 Å³ per formula unit, formation energy -1640 kJ/mol
Same arrangement of atoms: Zn4MnS5, MgZn4O5, Cd4HgSe5

### SrCaNdSbO6
Space group P-4n2 (No. 118), 20 atoms in the conventional cell
Cell: a = 5.720 Å, c = 8.312 Å
Sr ×2; neighbours 12 O at 2.62–3.28 Å
Ca ×2; neighbours 6 O at 2.19–2.26 Å
Nd ×2; neighbours 8 O at 2.42–2.86 Å
Sb ×2; neighbours 6 O at 1.96 Å
O ×4; neighbours 1 Sb at 1.96 Å, 1 Ca at 2.19 Å, 2 Nd at 2.86 Å, 2 Sr at 2.86 Å
O ×8; neighbours 1 Sb at 1.97 Å, 1 Ca at 2.26 Å, 1 Nd at 2.42 Å, 2 Sr at 2.62–3.28 Å
Volume 136.0 Å³ per formula unit, formation energy -2809 kJ/mol
Same arrangement of atoms: SrCaEuSbO6